# Crystal structures (calculated, ±0.03 eV per atom)

SrCu2Nd2O6
Space group I4mm (No. 107), 22 atoms in the conventional cell
Cell: a = 3.815 Å, c = 19.408 Å
Sr ×2 at 0.5000 0.5000 0.3204; neighbours 9 O at 2.38–2.77 Å
Nd ×2 at 0.5000 0.5000 0.4996; neighbours 8 O at 2.41–2.48 Å
Nd ×2 at 0.0000 0.0000 0.1807; neighbours 9 O at 2.17–2.72 Å
Cu ×2 at 0.0000 0.0000 0.4102; neighbours 5 O at 1.93–2.29 Å
Cu ×2 at 0.5000 0.5000 0.0881; neighbours 5 O at 1.91–2.13 Å
O ×4 at 0.0000 0.5000 0.4239; neighbours 2 Cu at 1.93 Å, 2 Nd at 2.41 Å, 2 Sr at 2.77 Å
O ×4 at 0.5000 0.0000 0.0815; neighbours 2 Cu at 1.91 Å, 4 Nd at 2.48–2.71 Å
O ×2 at 0.0000 0.0000 0.2923; neighbours 1 Nd at 2.17 Å, 1 Cu at 2.29 Å, 4 Sr at 2.75 Å
O ×2 at 0.5000 0.5000 0.1979; neighbours 1 Cu at 2.13 Å, 1 Sr at 2.38 Å, 4 Nd at 2.72 Å
Volume 141.2 Å³ per formula unit, formation energy -28.04 eV per formula unit

Sr2Cu2NdTaO8
Space group P4/mmm (No. 123), 14 atoms in the conventional cell
Cell: a = 3.904 Å, c = 11.579 Å
Sr ×2 at 0.0000 0.0000 0.1992; neighbours 12 O at 2.78–3.02 Å
Nd ×1 at 0.0000 0.0000 0.5000; neighbours 8 O at 2.46 Å
Ta ×1 at 0.5000 0.5000 0.0000; neighbours 6 O at 1.95 Å
Cu ×2 at 0.5000 0.5000 0.3561; neighbours 5 O at 1.96–2.17 Å
O ×2 at 0.5000 0.5000 0.1685; neighbours 1 Ta at 1.95 Å, 1 Cu at 2.17 Å, 4 Sr at 2.78 Å
O ×2 at 0.5000 0.0000 0.0000; neighbours 2 Ta at 1.95 Å, 4 Sr at 3.02 Å
O ×4 at 0.5000 0.0000 0.3701; neighbours 2 Cu at 1.96 Å, 2 Nd at 2.46 Å, 2 Sr at 2.78 Å
Volume 176.5 Å³ per formula unit, formation energy -37.65 eV per formula unit

TlSr2Cu2NdO7
Space group Pmm2 (No. 25), 13 atoms in the conventional cell
Cell: a = 3.814 Å, b = 12.000 Å, c = 3.836 Å
Sr ×2 at 0.0000 0.7935 0.5127; neighbours 9 O at 2.50–2.81 Å
Nd ×1 at 0.0000 0.5000 0.5101; neighbours 8 O at 2.44 Å
Tl ×1 at 0.5000 0.0000 0.0764; neighbours 4 O at 2.07–2.33 Å
Cu ×2 at 0.5000 0.6420 0.0099; neighbours 5 O at 1.92–2.26 Å
O ×2 at 0.0000 0.6261 0.0106; neighbours 2 Cu at 1.92 Å, 2 Nd at 2.44 Å, 2 Sr at 2.77 Å
O ×2 at 0.5000 0.6269 0.5097; neighbours 2 Cu at 1.93 Å, 2 Nd at 2.44 Å, 2 Sr at 2.76 Å
O ×2 at 0.5000 0.8301 0.9855; neighbours 1 Tl at 2.07 Å, 1 Cu at 2.26 Å, 4 Sr at 2.67–2.81 Å
O ×1 at 0.0000 0.0000 0.4256; neighbours 2 Tl at 2.33 Å, 2 Sr at 2.50 Å
Volume 175.6 Å³ per formula unit, formation energy -27.93 eV per formula unit